## Polymorphs of TmNi4Al (calculated, from a machine-learned potential, ±4 kJ/mol)

A) P-6m2, 83.4 Å³ per formula unit, relative energy 39.0 kJ/mol; a = 4.999 Å, c = 3.855 Å
   Tm (0.000, 0.000, 0.500): 3 Al at 2.89 Å, 15 Ni at 2.89–3.16 Å, 2 Tm at 3.85 Å
   Al (0.333, 0.667, 0.500): 9 Ni at 2.42–2.89 Å, 3 Tm at 2.89 Å
   Ni (0.667, 0.333, 0.500): 6 Ni at 2.40 Å, 3 Al at 2.89 Å, 3 Tm at 2.89 Å
   Ni (0.996, 0.498, 0.000): 6 Ni at 2.40–2.53 Å, 2 Al at 2.42 Å, 4 Tm at 3.16 Å

B) Cmmm, 82.7 Å³ per formula unit, relative energy 0.0 kJ/mol; a = 4.949 Å, b = 8.346 Å, c = 4.004 Å
   Tm (0.000, 0.000, 0.500): 14 Ni at 2.77–3.15 Å, 4 Al at 3.18 Å, 2 Tm at 4.00 Å
   Al (0.500, 0.000, 0.000): 8 Ni at 2.43–2.45 Å, 4 Tm at 3.18 Å
   Ni (0.000, 0.331, 0.500): 2 Al at 2.45 Å, 7 Ni at 2.45–2.82 Å, 3 Tm at 2.77–2.85 Å
   Ni (0.250, 0.750, 0.000): 2 Al at 2.43 Å, 6 Ni at 2.45–2.47 Å, 4 Tm at 3.15 Å

* * *

## Polymorphs of TmAsO4

1) I4_1/amd, 76.0 Å³ per formula unit, energy above the lowest 0.0 kJ/mol
   Tm: 8 O at 2.27–2.39 Å
   As: 4 O at 1.68 Å
   O: 1 As at 1.68 Å, 2 Tm at 2.27–2.39 Å

2) P2_1/c, 71.8 Å³ per formula unit, energy above the lowest 31.4 kJ/mol
   Tm: 9 O at 2.29–3.08 Å
   As: 4 O at 1.68 Å
   O: 1 As at 1.68 Å, 2 Tm at 2.29–2.38 Å
   O: 1 As at 1.68 Å, 2 Tm at 2.34–2.38 Å
   O: 1 As at 1.68 Å, 3 Tm at 2.33–3.08 Å
   O: 1 As at 1.68 Å, 2 Tm at 2.41–2.46 Å

* * *

## Polymorphs of TmAsS (±0.5 kcal/mol)

1) Pnma, 59.0 Å³ per formula unit, relative energy 0.0 kcal/mol; a = 16.564 Å, b = 3.760 Å, c = 3.786 Å
   Tm (0.855, 0.250, 0.734): 5 S at 2.75–2.79 Å, 4 As at 3.01–3.07 Å
   As (0.501, 0.750, 0.722): 4 As at 2.52–2.82 Å, 4 Tm at 3.01–3.07 Å
   S (0.687, 0.250, 0.737): 5 Tm at 2.75–2.79 Å

2) P2_1/m, 59.0 Å³ per formula unit, relative energy 0.0 kcal/mol; a = 3.787 Å, b = 3.759 Å, c = 8.283 Å, β = 90.7 °
   Tm (0.759, 0.250, 0.210): 5 S at 2.75–2.79 Å, 4 As at 3.02–3.07 Å
   As (0.278, 0.250, 0.498): 4 As at 2.52–2.82 Å, 4 Tm at 3.02–3.07 Å
   S (0.746, 0.250, 0.874): 5 Tm at 2.75–2.79 Å

* * *

## Polymorphs of TmAsSe (±1.9 kJ/mol)

1) P2_1/m, 63.4 Å³ per formula unit, energy above the lowest 0.0 kJ/mol
   Tm: 5 Se at 2.84–2.95 Å, 4 As at 3.01–3.08 Å
   As: 2 As at 2.55 Å, 4 Tm at 3.01–3.08 Å
   Se: 5 Tm at 2.84–2.95 Å
2) Pnma, 63.4 Å³ per formula unit, energy above the lowest 0.0 kJ/mol
   Tm: 5 Se at 2.84–2.95 Å, 4 As at 3.00–3.08 Å
   As: 2 As at 2.56 Å, 4 Tm at 3.00–3.08 Å
   Se: 5 Tm at 2.84–2.95 Å

* * *

## Polymorphs of Tm2Au2Sn (±3 kJ/mol)

1) P4_2/mnm, 109.4 Å³ per formula unit, relative energy 0.0 kJ/mol
   Tm: 6 Au at 2.90–2.94 Å, 4 Sn at 3.36 Å, 7 Tm at 3.68–4.30 Å
   Tm: 6 Au at 2.86–3.02 Å, 7 Tm at 3.37–4.30 Å, 4 Sn at 3.45 Å
   Sn: 4 Au at 3.05 Å, 8 Tm at 3.36–3.45 Å
   Au: 2 Au at 2.79–3.17 Å, 6 Tm at 2.86–3.02 Å, 2 Sn at 3.05 Å
2) P4/mbm, 110.4 Å³ per formula unit, relative energy 3.2 kJ/mol
   Tm: 6 Au at 2.89–2.97 Å, 4 Sn at 3.41 Å, 7 Tm at 3.69–4.04 Å
   Sn: 4 Au at 3.03 Å, 8 Tm at 3.41 Å
   Au: 1 Au at 2.79 Å, 6 Tm at 2.89–2.97 Å, 2 Sn at 3.03 Å

* * *

## Polymorphs of TmAuSn (±1.9 kJ/mol)

a) P6_3mc, 66.3 Å³ per formula unit, energy above the lowest 7.2 kJ/mol; a = 4.587 Å, c = 7.279 Å
   Tm (0.000, 0.000, 0.985): 6 Au at 2.95–3.54 Å, 6 Sn at 3.10–3.34 Å, 8 Tm at 3.64–4.59 Å
   Sn (0.667, 0.333, 0.207): 4 Au at 2.75–2.90 Å, 6 Tm at 3.10–3.34 Å
   Au (0.333, 0.667, 0.308): 4 Sn at 2.75–2.90 Å, 6 Tm at 2.95–3.54 Å
b) F-43m, 71.0 Å³ per formula unit, energy above the lowest 0.0 kJ/mol; a = 6.574 Å
   Tm (0.500, 0.500, 0.500): 4 Au at 2.85 Å, 6 Sn at 3.29 Å, 12 Tm at 4.65 Å
   Sn (0.500, 0.000, 0.500): 4 Au at 2.85 Å, 6 Tm at 3.29 Å
   Au (0.250, 0.750, 0.250): 4 Sn at 2.85 Å, 4 Tm at 2.85 Å